# Crystal structure (calculated, machine-learned potential, ±0.05 eV per atom)

Sr3Al2Sn2
Space group Immm (No. 71), 14 atoms in the conventional cell
Cell: a = 4.456 Å, b = 4.935 Å, c = 19.771 Å
Sr ×4 at 0.0000 0.5000 0.1830
Sr ×2 at 0.5000 0.5000 0.0000
Al ×4 at 0.5000 0.5000 0.4365
Sn ×4 at 0.0000 0.5000 0.3585
Volume 217.4 Å³ per formula unit, formation energy -4.19 eV per formula unit